# Relaxed crystal structures (calculated, from a machine-learned potential, ±0.05 eV per atom)

### MgSm2Se4
Space group Pca2_1 (No. 29), 56 atoms in the conventional cell
Cell: a = 13.308 Å, b = 7.954 Å, c = 13.367 Å
Sm ×4; neighbours 6 Se at 2.83–2.90 Å
Sm ×4; neighbours 6 Se at 2.81–2.92 Å
Sm ×4; neighbours 7 Se at 2.88–3.12 Å
Sm ×4; neighbours 7 Se at 2.87–3.14 Å
Mg ×4; neighbours 6 Se at 2.64–2.87 Å
Mg ×4; neighbours 6 Se at 2.64–2.82 Å
Se ×4; neighbours 1 Mg at 2.81 Å, 4 Sm at 2.87–3.00 Å
Se ×4; neighbours 1 Mg at 2.83 Å, 4 Sm at 2.89–3.06 Å
Se ×4; neighbours 2 Mg at 2.64–2.82 Å, 3 Sm at 2.86–3.01 Å
Se ×4; neighbours 2 Mg at 2.67–2.87 Å, 3 Sm at 2.90–3.08 Å
Se ×4; neighbours 1 Mg at 2.64 Å, 3 Sm at 2.83–2.88 Å
Se ×4; neighbours 1 Mg at 2.64 Å, 3 Sm at 2.84–2.90 Å
Se ×4; neighbours 2 Mg at 2.81–2.83 Å, 3 Sm at 2.83–3.14 Å
Se ×4; neighbours 2 Mg at 2.80–2.84 Å, 3 Sm at 2.81–3.12 Å
Volume 176.9 Å³ per formula unit, formation energy −13.65 eV per formula unit

### LiMg
Space group Cmmm (No. 65), 12 atoms in the conventional cell
Cell: a = 3.412 Å, b = 14.653 Å, c = 4.889 Å
Li ×2; neighbours 8 Mg at 2.93–2.98 Å
Li ×4; neighbours 2 Li at 2.90 Å, 6 Mg at 2.98–3.02 Å
Mg ×4; neighbours 6 Li at 2.93–2.98 Å, 6 Mg at 3.08–3.41 Å
Mg ×2; neighbours 8 Li at 2.98–3.02 Å, 6 Mg at 3.41 Å
Volume 40.7 Å³ per formula unit, formation energy −0.10 eV per formula unit

### NaLaV4O12
Space group P1 (No. 1), 18 atoms in the conventional cell
Cell: a = 5.272 Å, b = 5.576 Å, c = 8.197 Å, α = 90.72 °, β = 90.76 °, γ = 105.29 °
Na ×1; neighbours 6 O at 2.30–2.84 Å
La ×1; neighbours 10 O at 2.42–3.05 Å
V ×1; neighbours 5 O at 1.67–2.57 Å
V ×1; neighbours 5 O at 1.63–2.69 Å
V ×1; neighbours 5 O at 1.63–2.03 Å
V ×1; neighbours 6 O at 1.64–2.25 Å
O ×1; neighbours 2 V at 1.68–2.25 Å, 1 La at 2.54 Å
O ×1; neighbours 1 V at 1.64 Å, 1 Na at 2.30 Å, 1 La at 2.64 Å
O ×1; neighbours 1 V at 1.67 Å, 1 Na at 2.42 Å, 1 La at 2.52 Å
O ×1; neighbours 2 V at 1.77–2.03 Å, 1 La at 2.50 Å
O ×1; neighbours 2 V at 1.76–1.89 Å, 1 La at 2.61 Å
O ×1; neighbours 2 V at 1.77–1.87 Å, 1 Na at 2.32 Å
O ×1; neighbours 2 V at 1.74–1.93 Å, 1 Na at 2.35 Å
O ×1; neighbours 2 V at 1.78–1.98 Å, 1 La at 2.42 Å
O ×1; neighbours 2 V at 1.67–2.69 Å, 2 La at 2.56–3.05 Å
O ×1; neighbours 2 V at 1.63–2.57 Å, 1 Na at 2.37 Å
O ×1; neighbours 1 V at 1.68 Å, 2 La at 2.61–2.85 Å
O ×1; neighbours 2 V at 1.63–2.24 Å, 1 Na at 2.84 Å
Volume 232.4 Å³ per formula unit, formation energy −46.30 eV per formula unit

### ZrTiMo4
Space group F-43m (No. 216), 24 atoms in the conventional cell
Cell: a = 7.477 Å
Zr ×4; neighbours 12 Mo at 3.10 Å, 4 Ti at 3.24 Å
Ti ×4; neighbours 12 Mo at 3.10 Å, 4 Zr at 3.24 Å
Mo ×16; neighbours 6 Mo at 2.64 Å, 3 Ti at 3.10 Å, 3 Zr at 3.10 Å
Volume 104.5 Å³ per formula unit, formation energy −0.24 eV per formula unit

### K6Be4C6O19
Space group R-3 (No. 148), 210 atoms in the conventional cell
Cell: a = 14.112 Å, c = 16.871 Å
K ×18; neighbours 8 O at 2.61–3.41 Å
K ×18; neighbours 6 O at 2.60–2.88 Å
Be ×18; neighbours 4 O at 1.62 Å
Be ×6; neighbours 4 O at 1.62–1.67 Å
C ×18; neighbours 3 O at 1.25–1.30 Å
C ×18; neighbours 3 O at 1.25–1.30 Å
O ×18; neighbours 1 C at 1.25 Å, 4 K at 2.75–3.41 Å
O ×18; neighbours 1 C at 1.25 Å, 3 K at 2.60–3.01 Å
O ×6; neighbours 4 Be at 1.63–1.67 Å
O ×18; neighbours 1 C at 1.30 Å, 1 Be at 1.62 Å, 2 K at 2.67–2.88 Å
O ×18; neighbours 1 C at 1.30 Å, 1 Be at 1.62 Å, 1 K at 2.74 Å
O ×18; neighbours 1 C at 1.30 Å, 1 Be at 1.63 Å, 2 K at 2.73–2.86 Å
O ×18; neighbours 1 C at 1.30 Å, 1 Be at 1.62 Å, 2 K at 2.72–2.92 Å
Volume 484.9 Å³ per formula unit, formation energy −76.41 eV per formula unit

### CeCu2In
Space group Fm-3m (No. 225), 16 atoms in the conventional cell
Cell: a = 6.708 Å
Ce ×4; neighbours 8 Cu at 2.90 Å, 6 In at 3.35 Å, 12 Ce at 4.74 Å
In ×4; neighbours 8 Cu at 2.90 Å, 6 Ce at 3.35 Å
Cu ×8; neighbours 4 In at 2.90 Å, 4 Ce at 2.90 Å
Volume 75.4 Å³ per formula unit, formation energy −1.54 eV per formula unit

### Sr2Mg
Space group P-62m (No. 189), 6 atoms in the conventional cell
Cell: a = 6.999 Å, c = 6.105 Å
Sr ×3; neighbours 4 Mg at 3.79 Å, 8 Sr at 3.90–4.35 Å
Sr ×1; neighbours 6 Sr at 3.95 Å, 6 Mg at 4.04 Å
Mg ×2; neighbours 9 Sr at 3.79–4.04 Å
Volume 129.4 Å³ per formula unit, formation energy 0.25 eV per formula unit

### GeSb
Space group Fm-3m (No. 225), 8 atoms in the conventional cell
Cell: a = 5.724 Å
Ge ×4; neighbours 6 Sb at 2.86 Å
Sb ×4; neighbours 6 Ge at 2.86 Å
Volume 46.9 Å³ per formula unit, formation energy 0.34 eV per formula unit